# Relaxed crystal structure (computed, ±0.03 eV per atom)

SrCaHfTiO6
Space group F-43m (No. 216), 40 atoms in the conventional cell
Cell: a = 7.952 Å
Sr ×4 at 0.5000 0.5000 0.0000
Ca ×4 at 0.0000 0.5000 0.0000
Hf ×4 at 0.2500 0.7500 0.7500
Ti ×4 at 0.2500 0.7500 0.2500
O ×24 at 0.0069 0.2500 0.7500
Volume 125.7 Å³ per formula unit, formation energy −35.20 eV per formula unit
Same arrangement of atoms: NaLaHfSnO6, SrCoEuDyO6, BaCeEuCrO6, NaEuNbSbO6